## Relaxed crystal structures (computed, ±0.03 eV per atom)

Bi12PO20
Space group I23 (No. 197), 66 atoms in the conventional cell
Cell: a = 10.103 Å
Bi ×24 at 0.9783 0.6770 0.8249
P ×2 at 0.5000 0.5000 0.5000
O ×8 at 0.7994 0.7994 0.7994
O ×24 at 0.7523 0.6338 0.0108
O ×8 at 0.5885 0.5885 0.5885
Volume 515.6 Å³ per formula unit, formation energy -44.37 eV per formula unit

Bi2P3O12
Space group P2_1/c (No. 14), 68 atoms in the conventional cell
Cell: a = 8.470 Å, b = 8.959 Å, c = 14.465 Å, β = 124.33 °
Bi ×4 at 0.1275 0.4680 0.3827
Bi ×4 at 0.6336 0.9601 0.3858
P ×4 at 0.0410 0.8806 0.6425
P ×4 at 0.5509 0.2485 0.5077
P ×4 at 0.2637 0.1281 0.1643
O ×4 at 0.1542 0.6066 0.0873
O ×4 at 0.1141 0.4979 0.2303
O ×4 at 0.4915 0.6170 0.0724
O ×4 at 0.8251 0.9008 0.5515
O ×4 at 0.2473 0.6934 0.4431
O ×4 at 0.1547 0.1043 0.0397
O ×4 at 0.6819 0.7954 0.3061
O ×4 at 0.5965 0.8681 0.0606
O ×4 at 0.4561 0.8073 0.3927
O ×4 at 0.5506 0.5319 0.2773
O ×4 at 0.9340 0.2252 0.8084
O ×4 at 0.1451 0.0886 0.2099
Volume 226.6 Å³ per formula unit, formation energy -30.34 eV per formula unit

Bi3P2O10
Space group P-1 (No. 2), 30 atoms in the conventional cell
Cell: a = 6.778 Å, b = 7.008 Å, c = 9.148 Å, α = 112.10 °, β = 107.23 °, γ = 90.33 °
Bi ×2 at 0.2362 0.6082 0.4787
Bi ×2 at 0.2736 0.2251 0.6967
Bi ×2 at 0.1974 0.8288 0.9033
P ×2 at 0.2369 0.9662 0.2936
P ×2 at 0.6849 0.6359 0.9014
O ×2 at 0.0973 0.4533 0.6180
O ×2 at 0.2142 0.8883 0.6848
O ×2 at 0.0707 0.9862 0.1439
O ×2 at 0.3384 0.1749 0.4391
O ×2 at 0.1285 0.8405 0.3609
O ×2 at 0.3949 0.8508 0.2152
O ×2 at 0.4916 0.5039 0.7547
O ×2 at 0.7294 0.5733 0.0523
O ×2 at 0.6227 0.8566 0.9591
O ×2 at 0.8674 0.6131 0.8345
Volume 190.6 Å³ per formula unit, formation energy -27.08 eV per formula unit